Relaxed crystal structure (computed, from a machine-learned potential, ±0.7 kcal/mol per atom)

Cs2BiAuF6
Space group Fm-3m (No. 225), 40 atoms in the conventional cell
Cell: a = 9.365 Å
Cs ×8 at 0.2500 0.7500 0.2500; neighbours 12 F at 3.31 Å
Bi ×4 at 0.5000 0.5000 0.5000; neighbours 6 F at 2.23 Å
Au ×4 at 0.0000 0.5000 0.5000
F ×24 at 0.0000 0.0000 0.7386; neighbours 1 Bi at 2.23 Å, 4 Cs at 3.31 Å
Volume 205.3 Å³ per formula unit, formation energy -495 kcal/mol